Relaxed crystal structures (calculated, from a machine-learned potential, ±1.2 kcal/mol per atom)

### Cs3YF6
Space group I4/mmm (No. 139), 20 atoms in the conventional cell
Cell: a = 7.010 Å, c = 10.066 Å
Cs ×4 at 0.0000 0.5000 0.2500; neighbours 8 F at 2.86–3.52 Å
Cs ×2 at 0.5000 0.5000 0.0000; neighbours 10 F at 2.82–3.76 Å
Y ×2 at 0.5000 0.5000 0.5000; neighbours 6 F at 2.14–2.21 Å
F ×8 at 0.6949 0.0000 0.0000; neighbours 1 Y at 2.14 Å, 4 Cs at 2.86–3.76 Å
F ×4 at 0.0000 0.0000 0.2197; neighbours 1 Y at 2.21 Å, 5 Cs at 2.82–3.52 Å
Volume 247.3 Å³ per formula unit, formation energy −807 kcal/mol
Same arrangement of atoms: Cs3UF6, Cs3EuF6, Cs3TlF6, Rb3TlF6

### YCu2Sn2
Space group P4/nmm (No. 129), 10 atoms in the conventional cell, origin choice 2
Cell: a = 4.282 Å, c = 10.805 Å
Y ×2 at 0.2500 0.2500 0.2380; neighbours 9 Sn at 3.24–3.99 Å, 8 Cu at 3.30–3.35 Å, 4 Y at 4.28 Å
Cu ×2 at 0.2500 0.7500 0.0000; neighbours 4 Sn at 2.57 Å, 4 Cu at 3.03 Å, 4 Y at 3.35 Å
Cu ×2 at 0.2500 0.2500 0.6410; neighbours 5 Sn at 2.46–2.63 Å, 4 Y at 3.30 Å
Sn ×2 at 0.2500 0.7500 0.5000; neighbours 4 Cu at 2.63 Å, 4 Sn at 3.03 Å, 4 Y at 3.55 Å
Sn ×2 at 0.2500 0.2500 0.8689; neighbours 5 Cu at 2.46–2.57 Å, 5 Y at 3.24–3.99 Å
Volume 99.1 Å³ per formula unit, formation energy −51 kcal/mol
Same arrangement of atoms: TbAu2Al2, SmCu2Sn2, PrCu2Sn2

### B
Space group R-3m (No. 166), 315 atoms in the conventional cell
Cell: a = 10.912 Å, c = 23.455 Å
B ×18 at 0.6141 0.3859 0.3900; neighbours 6 B at 1.72–1.80 Å
B ×18 at 0.4201 0.5799 0.6803; neighbours 6 B at 1.63–1.77 Å
B ×18 at 0.7797 0.2203 0.2172; neighbours 6 B at 1.75–1.80 Å
B ×18 at 0.5373 0.4627 0.5655; neighbours 6 B at 1.69–1.84 Å
B ×36 at 0.8351 0.3296 0.5095; neighbours 6 B at 1.79–1.92 Å
B ×36 at 0.6808 0.7050 0.8707; neighbours 6 B at 1.70–1.89 Å
B ×18 at 0.5044 0.4956 0.6946; neighbours 6 B at 1.63–1.82 Å
B ×36 at 0.9301 0.3776 0.7536; neighbours 6 B at 1.70–1.91 Å
B ×36 at 0.8995 0.3159 0.6796; neighbours 6 B at 1.68–1.86 Å
B ×18 at 0.5646 0.4354 0.6343; neighbours 6 B at 1.69–1.83 Å
B ×18 at 0.6055 0.3945 0.7793; neighbours 8 B at 1.71–2.00 Å
B ×18 at 0.7558 0.2442 0.7335; neighbours 8 B at 1.72–1.88 Å
B ×18 at 0.7225 0.2775 0.6580; neighbours 8 B at 1.76–1.88 Å
B ×6 at 0.6667 0.3333 0.7179; neighbours 9 B at 1.72–1.85 Å
B ×3 at 0.6667 0.3333 0.8333; neighbours 6 B at 1.71 Å
Volume 7.7 Å³ per formula unit, formation energy 1 kcal/mol

### Ho5Rh6Sn18
Space group F-43m (No. 216), 116 atoms in the conventional cell
Cell: a = 13.740 Å
Ho ×4 at 0.7500 0.2500 0.7500; neighbours 12 Sn at 3.41 Å, 6 Rh at 3.50 Å
Ho ×16 at 0.3809 0.3809 0.6191; neighbours 10 Sn at 2.84–3.34 Å, 3 Rh at 2.99 Å, 3 Ho at 4.63 Å
Sn ×16 at 0.6637 0.6637 0.8363; neighbours 3 Rh at 2.75 Å, 3 Ho at 3.11 Å, 3 Sn at 3.35 Å
Sn ×4 at 0.5000 0.5000 0.0000
Sn ×48 at 0.2592 0.5747 0.9253; neighbours 2 Rh at 2.65 Å, 3 Sn at 2.90–3.23 Å, 3 Ho at 3.34–3.41 Å
Sn ×4 at 0.5000 0.5000 0.5000; neighbours 4 Ho at 2.84 Å
Rh ×24 at 0.2500 0.2500 0.5050; neighbours 6 Sn at 2.65–2.75 Å, 3 Ho at 2.99–3.50 Å
Volume 648.5 Å³ per formula unit, formation energy −417 kcal/mol